Crystal structures (computed, from a machine-learned potential, ±0.7 kcal/mol per atom)

EuFeO3
Space group Imma (No. 74), 20 atoms in the conventional cell
Cell: a = 5.408 Å, b = 7.749 Å, c = 5.464 Å
Eu ×4 at 0.0000 0.7500 0.9820; neighbours 12 O at 2.25–3.21 Å
Fe ×4 at 0.0000 0.5000 0.5000; neighbours 6 O at 1.98–2.02 Å
O ×8 at 0.7500 0.4397 0.2500; neighbours 2 Fe at 1.98 Å, 4 Eu at 2.37–3.12 Å
O ×4 at 0.5000 0.7500 0.1059; neighbours 2 Fe at 2.02 Å, 4 Eu at 2.25–3.21 Å
Volume 57.3 Å³ per formula unit, formation energy -299 kcal/mol

---

SmEuFeSnO6
Space group F-43m (No. 216), 40 atoms in the conventional cell
Cell: a = 7.901 Å
Sm ×4 at 0.2500 0.7500 0.2500; neighbours 12 O at 2.79 Å
Eu ×4 at 0.2500 0.7500 0.7500; neighbours 12 O at 2.79 Å
Fe ×4 at 0.5000 0.0000 0.5000; neighbours 6 O at 1.95 Å
Sn ×4 at 0.0000 0.5000 0.0000; neighbours 6 O at 2.00 Å
O ×24 at 0.7473 0.5000 0.0000; neighbours 1 Fe at 1.95 Å, 1 Sn at 2.00 Å, 2 Eu at 2.79 Å, 2 Sm at 2.79 Å
Volume 123.3 Å³ per formula unit, formation energy -588 kcal/mol
Same arrangement of atoms: NaSrYWO6, NaPrHfZrO6, SrCaSmFeO6, BaPrEuNbO6